## Lowest-energy products of mixtures of solids, 0 K (calculated, from a machine-learned potential)

Ac2O3 + W: no products of lower energy found
LuI3 + Sn: no products of lower energy found
TaI5 + SiI4: no products of lower energy found
SiBr4 + KBr: no products of lower energy found
3 TiBr4 + 4 Dy -> 3 Ti + 4 DyBr3   −318 ± 9 kcal/mol
Pr2S3 + B2S3: no products of lower energy found
Ga2Te3 + BaTe -> BaGa2Te4   −8 ± 5 kcal/mol
SiTe2 + 4 K -> Si + 2 K2Te   −166 ± 6 kcal/mol


Ac2O3 + MnO: no products of lower energy found
ZrI4 + Hg2I2: no products of lower energy found
K2Se + Hf: no products of lower energy found